Relaxed crystal structures (computed, ±0.05 eV per atom)

AlH3O3
Space group P2_12_12_1 (No. 19), 28 atoms in the conventional cell
Cell: a = 5.036 Å, b = 5.107 Å, c = 7.218 Å
Al ×4 at 0.2477 0.5000 0.4995
H ×4 at 0.0364 0.6988 0.7531
H ×4 at 0.0764 0.8281 0.3018
H ×4 at 0.2108 0.9546 0.0228
O ×4 at 0.0689 0.8154 0.4373
O ×4 at 0.0820 0.8186 0.0568
O ×4 at 0.1348 0.5354 0.7500
Volume 46.4 Å³ per formula unit, formation energy -13.94 eV per formula unit

AlHO2
Space group Pmc2_1 (No. 26), 8 atoms in the conventional cell
Cell: a = 3.771 Å, b = 3.869 Å, c = 3.858 Å
Al ×2 at 0.5000 0.7613 0.7819
H ×2 at 0.0000 0.5721 0.5495
O ×2 at 0.5000 0.2484 0.7727
O ×2 at 0.0000 0.2744 0.2539
Volume 28.1 Å³ per formula unit, formation energy -9.66 eV per formula unit

AlHO2
Space group Cmc2_1 (No. 36), 16 atoms in the conventional cell
Cell: a = 2.856 Å, b = 12.095 Å, c = 3.686 Å
Al ×4 at 0.0000 0.1818 0.7482
H ×4 at 0.5000 0.0237 0.5625
O ×4 at 0.5000 0.2903 0.7478
O ×4 at 0.5000 0.0805 0.7529
Volume 31.8 Å³ per formula unit, formation energy -10.52 eV per formula unit

AlH3O3
Space group P1 (No. 1), 56 atoms in the conventional cell
Cell: a = 5.022 Å, b = 8.695 Å, c = 9.347 Å, α = 91.49 °, β = 91.28 °, γ = 91.01 °
Al ×1 at 0.0099 0.3316 0.5107
Al ×1 at 0.0133 0.6673 0.4947
Al ×1 at 0.5220 0.8380 0.4942
Al ×1 at 0.5062 0.1683 0.5095
Al ×1 at 0.9666 0.8295 0.9922
Al ×1 at 0.0161 0.1594 0.0113
Al ×1 at 0.5197 0.3298 0.0138
Al ×1 at 0.4606 0.6634 0.9947
H ×1 at 0.8378 0.0263 0.3884
H ×1 at 0.1920 0.9909 0.6189
H ×1 at 0.7044 0.4849 0.6247
H ×1 at 0.3333 0.4830 0.3840
H ×1 at 0.1957 0.1975 0.3030
H ×1 at 0.8019 0.7906 0.6990
H ×1 at 0.4034 0.5954 0.6260
H ×1 at 0.6948 0.3031 0.3044
H ×1 at 0.1473 0.8909 0.3260
H ×1 at 0.8053 0.2315 0.7203
H ×1 at 0.3005 0.2669 0.7163
H ×1 at 0.6510 0.6145 0.3094
H ×1 at 0.3146 0.9666 0.1152
H ×1 at 0.8485 0.0112 0.7936
H ×1 at 0.3418 0.4641 0.7992
H ×1 at 0.8163 0.5392 0.1166
H ×1 at 0.1701 0.6972 0.2025
H ×1 at 0.9580 0.4012 0.8999
H ×1 at 0.4194 0.0816 0.8796
H ×1 at 0.6744 0.8126 0.1998
H ×1 at 0.2826 0.7917 0.7848
H ×1 at 0.6491 0.1083 0.1789
H ×1 at 0.1500 0.3892 0.1776
H ×1 at 0.8464 0.6083 0.8238
O ×1 at 0.6476 0.0085 0.3913
O ×1 at 0.3826 0.9983 0.6091
O ×1 at 0.8918 0.5063 0.6181
O ×1 at 0.1438 0.4907 0.3963
O ×1 at 0.1794 0.1770 0.4039
O ×1 at 0.8387 0.8214 0.6024
O ×1 at 0.3290 0.6929 0.6051
O ×1 at 0.6814 0.3219 0.4064
O ×1 at 0.2116 0.8070 0.3818
O ×1 at 0.8239 0.1914 0.6230
O ×1 at 0.3294 0.3188 0.6265
O ×1 at 0.7065 0.6869 0.3847
O ×1 at 0.1254 0.9859 0.1149
O ×1 at 0.8524 0.0043 0.8961
O ×1 at 0.3447 0.4802 0.9012
O ×1 at 0.6273 0.5136 0.1155
O ×1 at 0.1432 0.6722 0.1016
O ×1 at 0.8363 0.3146 0.9068
O ×1 at 0.3309 0.1765 0.9030
O ×1 at 0.6485 0.8242 0.0982
O ×1 at 0.2720 0.8019 0.8876
O ×1 at 0.7190 0.1926 0.1255
O ×1 at 0.2215 0.3020 0.1271
O ×1 at 0.7628 0.6891 0.8777
Volume 51.0 Å³ per formula unit, formation energy -13.81 eV per formula unit